# Relaxed crystal structures (computed, from a machine-learned potential, ±1.2 kcal/mol per atom)

### MgMo2O4
Space group F-43m (No. 216), 56 atoms in the conventional cell
Cell: a = 8.516 Å
Mg ×4 at 0.5000 0.5000 0.5000; neighbours 4 O at 2.00 Å
Mg ×4 at 0.7500 0.2500 0.7500; neighbours 4 O at 1.80 Å
Mo ×16 at 0.1106 0.1106 0.8894; neighbours 6 O at 2.04–2.18 Å, 3 Mo at 2.66 Å
O ×16 at 0.8723 0.1277 0.8723; neighbours 1 Mg at 1.80 Å, 3 Mo at 2.04 Å
O ×16 at 0.3647 0.3647 0.6353; neighbours 1 Mg at 2.00 Å, 3 Mo at 2.18 Å
Volume 77.2 Å³ per formula unit, formation energy −348 kcal/mol
Same arrangement of atoms: AlTi2O4

### La23Ir7Cd4
Space group P6_3mc (No. 186), 68 atoms in the conventional cell
Cell: a = 10.142 Å, c = 22.788 Å
La ×6 at 0.4111 0.2056 0.2195; neighbours 3 Ir at 2.92–3.72 Å, 10 La at 3.68–3.89 Å, 2 Cd at 3.69 Å
La ×6 at 0.5869 0.7935 0.4471; neighbours 2 Ir at 2.88–2.92 Å, 2 Cd at 3.69 Å, 10 La at 3.74–3.86 Å
La ×6 at 0.4139 0.2069 0.4895; neighbours 1 Cd at 3.42 Å, 11 La at 3.63–4.22 Å, 2 Ir at 3.64 Å
La ×6 at 0.7458 0.8729 0.1365; neighbours 4 Ir at 2.90–3.65 Å, 1 Cd at 3.45 Å, 10 La at 3.59–3.89 Å
La ×6 at 0.9186 0.4593 0.3544; neighbours 2 Ir at 3.43–3.65 Å, 2 Cd at 3.49 Å, 10 La at 3.58–3.83 Å
La ×2 at 0.0000 0.0000 0.4966; neighbours 3 Ir at 2.94 Å, 3 Cd at 3.58 Å, 9 La at 3.64–3.89 Å
La ×6 at 0.9206 0.4603 0.0855; neighbours 3 Ir at 2.99–3.05 Å, 11 La at 3.79–3.89 Å
La ×6 at 0.5951 0.7976 0.2832; neighbours 3 Ir at 2.94 Å, 3 Cd at 3.56–3.63 Å, 9 La at 3.58–3.98 Å
La ×2 at 0.3333 0.6667 0.1469; neighbours 3 Ir at 2.96 Å, 12 La at 3.63–4.22 Å
Cd ×2 at 0.0000 0.0000 0.2520; neighbours 3 Cd at 3.11 Å, 9 La at 3.45–3.69 Å
Cd ×6 at 0.2096 0.1048 0.3618; neighbours 3 Cd at 3.11–3.19 Å, 9 La at 3.42–3.69 Å
Ir ×6 at 0.0409 0.5205 0.2112; neighbours 9 La at 2.92–3.65 Å
Ir ×2 at 0.3333 0.6667 0.3642; neighbours 9 La at 2.92–3.65 Å
Ir ×6 at 0.2858 0.1429 0.0637; neighbours 9 La at 2.88–3.72 Å
Volume 1015.0 Å³ per formula unit, formation energy −323 kcal/mol
Same arrangement of atoms: Mg4Nd23Rh7, Pr23Ir7Cd4, Mg4Pr23Rh7, Mg4Nd23Pt7

### AsS
Space group C2/c (No. 15), 32 atoms in the conventional cell
Cell: a = 9.896 Å, b = 9.184 Å, c = 8.807 Å, β = 102.81 °
As ×8 at 0.9963 0.7956 0.5524; neighbours 2 S at 2.24 Å, 1 As at 2.57 Å
As ×8 at 0.8377 0.5973 0.6246; neighbours 2 S at 2.23 Å, 1 As at 2.57 Å
S ×4 at 0.0000 0.9500 0.7500; neighbours 2 As at 2.24 Å
S ×4 at 0.0000 0.4423 0.7500; neighbours 2 As at 2.24 Å
S ×8 at 0.7975 0.6961 0.8419; neighbours 2 As at 2.23 Å
Volume 48.8 Å³ per formula unit, formation energy −8 kcal/mol

### Sc2Te3O9
Space group P2_1/c (No. 14), 56 atoms in the conventional cell
Cell: a = 5.217 Å, b = 24.197 Å, c = 7.294 Å, β = 116.12 °
Sc ×4 at 0.3342 0.5293 0.6379; neighbours 7 O at 2.07–2.38 Å
Sc ×4 at 0.3766 0.6597 0.8764; neighbours 6 O at 2.03–2.23 Å
Te ×4 at 0.9501 0.5644 0.1026; neighbours 3 O at 1.86–1.89 Å
Te ×4 at 0.7199 0.6166 0.5201; neighbours 3 O at 1.87–1.89 Å
Te ×4 at 0.9867 0.7229 0.1692; neighbours 3 O at 1.86 Å
O ×4 at 0.9702 0.5278 0.3382; neighbours 1 Te at 1.89 Å, 2 Sc at 2.17 Å
O ×4 at 0.6894 0.6157 0.1161; neighbours 1 Te at 1.88 Å, 1 Sc at 2.08 Å
O ×4 at 0.6946 0.5160 0.9105; neighbours 1 Te at 1.86 Å, 1 Sc at 2.07 Å
O ×4 at 0.5391 0.5471 0.4431; neighbours 1 Te at 1.89 Å, 2 Sc at 2.13–2.16 Å
O ×4 at 0.5492 0.6186 0.6974; neighbours 1 Te at 1.87 Å, 2 Sc at 2.13–2.38 Å
O ×4 at 0.0798 0.5908 0.7134; neighbours 1 Te at 1.89 Å, 2 Sc at 2.22 Å
O ×4 at 0.6436 0.7255 0.9341; neighbours 1 Te at 1.86 Å, 1 Sc at 2.03 Å
O ×4 at 0.0770 0.7960 0.1380; neighbours 1 Te at 1.87 Å, 1 Sc at 2.05 Å
O ×4 at 0.1997 0.6823 0.0677; neighbours 1 Te at 1.86 Å, 1 Sc at 2.06 Å
Volume 206.7 Å³ per formula unit, formation energy −704 kcal/mol

### BCl3
Space group P6_3/m (No. 176), 8 atoms in the conventional cell
Cell: a = 5.990 Å, c = 6.410 Å
B ×2 at 0.3333 0.6667 0.2500; neighbours 3 Cl at 1.74 Å
Cl ×6 at 0.0523 0.3686 0.2500; neighbours 1 B at 1.74 Å
Volume 99.6 Å³ per formula unit, formation energy −106 kcal/mol
Same arrangement of atoms: BI3, BBr3

### SrMn2N2
Space group P-3m1 (No. 164), 5 atoms in the conventional cell
Cell: a = 3.611 Å, c = 6.248 Å
Sr ×1 at 0.0000 0.0000 0.5000; neighbours 6 N at 2.72 Å
Mn ×2 at 0.6667 0.3333 0.1236; neighbours 4 N at 2.14–2.17 Å, 3 Mn at 2.59 Å
N ×2 at 0.6667 0.3333 0.7804; neighbours 4 Mn at 2.14–2.17 Å, 3 Sr at 2.72 Å
Volume 70.5 Å³ per formula unit, formation energy −58 kcal/mol